Lowest-energy products of mixtures of solids, 0 K (computed, machine-learned potential)

Dy2O3 + Hg: no products of lower energy found

Pr2Se3 + EuSe = Pr2EuSe4
Formation energies (kJ/mol): Pr2Se3 −1067.9; EuSe −456.5; Pr2EuSe4 −1540.1.
ΔE = 1×(−1540.1) − 1×(−1067.9) − 1×(−456.5) ≈ −16 ± 20 kJ/mol


Coordination of Dy by O alone, 946 crystal sites

| neighbours | share |
| --- | --- |
| 6 | 35% |
| 8 | 32% |
| 7 | 17% |
| 9 | 7% |
| 10 | 3% |
| 12 | 3% |
| other | 2% |


Lowest-energy products of mixtures of solids, 0 K

Dy2O3 + Ag: no products of lower energy found
NiCl2 + ReCl4: no products of lower energy found
5 HfS2 + 3 Np2S5 → 5 HfS3 + 2 Np3S5   -0.52 ± 0.8 eV
Tb2O3 + Np: no products of lower energy found
KCl + Ac: no products of lower energy found
Cr2O3 + Rh: no products of lower energy found
La2Te3 + ZnTe: no products of lower energy found
P2S3 + 2 Tm → 2 P + Tm2S3   -10.77 ± 0.2 eV
TlF + HF: no products of lower energy found
H2Se + 2 Ag → H2 + Ag2Se   -0.44 ± 0.3 eV


Bond lengths by coordination number

bond	neighbours	average length, median (Å)	average length, middle 80% (Å)	crystals	example
Dy–O	4	2.16	2.15–2.23	6	Dy2BiO2
Dy–O	5	2.22	2.18–2.36	6	DyCr2O2
Dy–O	6	2.23	2.14–2.30	223	Sr2DyRuO6
Dy–O	7	2.33	2.29–2.39	65	Dy2O3
Dy–O	8	2.38	2.33–2.41	144	DyH5P2O10
Dy–O	9	2.43	2.41–2.45	10	Dy2B4O9
Dy–O	10	2.49	2.47–2.53	4	Ba2Co4Dy2O11
Dy–O	12	2.57	2.53–2.85	12	DySbO3


Lowest-energy products of mixtures of solids, 0 K

Dy2O3 + Sn: no products of lower energy found
2 Na2Se + 3 CdSe → Na4Cd3Se5   -30 ± 30 kJ/mol
Li2O + Na: no products of lower energy found
P3N5 + 8 La → 5 LaN + 3 LaP   -2119 ± 130 kJ/mol
PBr5 + SmBr3: no products of lower energy found
2 Fe2O3 + 3 Sn → 4 Fe + 3 SnO2   -75 ± 20 kJ/mol
SbBr3 + BeBr2: no products of lower energy found
GaBr3 + CdBr2: no products of lower energy found
LuCl3 + Y → Lu + YCl3   -65 ± 10 kJ/mol
Pr2Te3 + Tb2Te3: no products of lower energy found


Dy2O3 + Rh: no products of lower energy found
Al2O3 + La2O3 = 2 LaAlO3   -32 ± 4 kcal/mol
MgI2 + PtI4: no products of lower energy found
PdS2 + Pr2S3 = PdS + 2 PrS2   -6 ± 4 kcal/mol
2 XeF4 + 2 SbF5 = XeSbF11 + XeSbF7   -24 ± 4 kcal/mol
Pm2S3 + Np = NpS + 2 PmS   -37 ± 12 kcal/mol
DyN + Hf3N4: no products of lower energy found
3 OsCl4 + 4 Dy = 3 Os + 4 DyCl3   -796 ± 9 kcal/mol


Dy2O3 polymorphs (±0.8 kcal/mol)

A) Ia-3, 74.4 Å³ per formula unit, energy above the lowest 0.0 kcal/mol
   Dy: 6 O at 2.24–2.33 Å
   Dy: 6 O at 2.28 Å
   O: 4 Dy at 2.24–2.33 Å

B) P-4m2, 77.3 Å³ per formula unit, energy above the lowest 29.1 kcal/mol
   Dy: 6 O at 2.22–2.44 Å
   O: 4 Dy at 2.22 Å
   O: 4 Dy at 2.22 Å
   O: 4 Dy at 2.44 Å

C) Pn-3m, 74.4 Å³ per formula unit, energy above the lowest 49.2 kcal/mol
   Dy: 6 O at 2.29 Å
   O: 4 Dy at 2.29 Å

D) P-3m1, 66.9 Å³ per formula unit, energy above the lowest 5.3 kcal/mol
   Dy: 7 O at 2.20–2.55 Å
   O: 4 Dy at 2.20–2.32 Å
   O: 6 Dy at 2.55 Å


Lowest-energy products of mixtures of solids, 0 K

Dy2O3 + Ag2O: no products of lower energy found
EuBr2 + RbBr: no products of lower energy found
Bi2Se3 + GeSe -> 2 BiSe + GeSe2   -0.02 ± 0.2 eV
5 PtS2 + 5 Tc -> 2 PtS + TcPt3 + 4 TcS2   -4.85 ± 0.7 eV
CCl3 + GaCl3: no products of lower energy found
5 AgF + Ta -> 5 Ag + TaF5   -9.36 ± 0.2 eV
2 MnS + SnS2 -> Mn2SnS4   -0.10 ± 0.16 eV
SrTe + Cr: no products of lower energy found


Dy2O3 + Tl: no products of lower energy found
Sm2O3 + 2 Gd -> 2 Sm + Gd2O3   -5 ± 3 kcal/mol
2 PdF2 + Sn -> 2 Pd + SnF4   -125 ± 3 kcal/mol
ZnBr2 + RhBr3: no products of lower energy found
19 SiTe2 + 19 MnTe -> 11 Te + 19 MnTe2 + Si19Te8   -109 ± 40 kcal/mol
Ho2Se3 + 2 Nd -> Ho + HoSe + 2 NdSe   -45 ± 6 kcal/mol
YCl3 + HoCl3: no products of lower energy found
Np2Se5 + 2 Cd -> 2 CdSe + Np2Se3   -50 ± 8 kcal/mol


Dy2O3 + UO3: no products of lower energy found
3 ZnBr2 + 2 Sc = 3 Zn + 2 ScBr3   -4.78 ± 0.2 eV